Relaxed crystal structure (computed, ±5 kJ/mol per atom)

Ta4WC5
Space group R-3m (No. 166), 30 atoms in the conventional cell
Cell: a = 3.134 Å, c = 38.322 Å
Ta ×6 at 0.6667 0.3333 0.2326; neighbours 6 C at 2.21 Å, 3 W at 3.11 Å, 9 Ta at 3.13–3.15 Å
Ta ×6 at 0.0000 0.0000 0.2999; neighbours 6 C at 2.22 Å, 12 Ta at 3.13–3.15 Å
W ×3 at 0.3333 0.6667 0.1667; neighbours 6 C at 2.19 Å, 6 Ta at 3.11 Å, 6 W at 3.13 Å
C ×6 at 0.3333 0.6667 0.0675; neighbours 6 Ta at 2.21–2.23 Å
C ×3 at 0.0000 0.0000 0.0000; neighbours 6 Ta at 2.22 Å
C ×6 at 0.6667 0.3333 0.1343; neighbours 3 W at 2.19 Å, 3 Ta at 2.22 Å
Volume 108.7 Å³ per formula unit, formation energy -514 kJ/mol
Same arrangement of atoms: Zr4MoC5, Pu4ZrC5, Nb4WC5, Ti4WC5


Relaxed crystal structures

### ZrTaC2
Space group R-3m (No. 166), 12 atoms in the conventional cell
Cell: a = 3.218 Å, c = 15.843 Å
Zr ×3; neighbours 6 C at 2.32 Å, 6 Zr at 3.22 Å, 6 Ta at 3.23 Å
Ta ×3; neighbours 6 C at 2.24 Å, 6 Ta at 3.22 Å, 6 Zr at 3.23 Å
C ×6; neighbours 3 Ta at 2.24 Å, 3 Zr at 2.32 Å
Volume 47.4 Å³ per formula unit, formation energy -361 kJ/mol

### Tb2C3
Space group I-43d (No. 220), 40 atoms in the conventional cell
Cell: a = 8.208 Å
Tb ×16; neighbours 9 C at 2.51–2.81 Å, 11 Tb at 3.37–3.75 Å
C ×24; neighbours 1 C at 1.34 Å, 6 Tb at 2.51–2.81 Å
Volume 69.1 Å³ per formula unit, formation energy -186 kJ/mol

### Tb2C
Space group R-3m (No. 166), 9 atoms in the conventional cell
Cell: a = 3.582 Å, c = 18.265 Å
Tb ×6; neighbours 3 C at 2.47 Å, 12 Tb at 3.41–3.96 Å
C ×3; neighbours 6 Tb at 2.47 Å
Volume 67.7 Å³ per formula unit, formation energy -108 kJ/mol